## Crystal structure (computed, ±0.05 eV per atom)

K14ZnGe16
Space group Pmn2_1 (No. 31), 62 atoms in the conventional cell
Cell: a = 20.007 Å, b = 6.963 Å, c = 13.972 Å
K ×4 at 0.0906 0.4567 0.8920; neighbours 6 Ge at 3.31–3.63 Å, 7 K at 3.62–4.88 Å, 2 Zn at 3.84–4.01 Å
K ×4 at 0.1453 0.4279 0.6331; neighbours 7 Ge at 3.39–3.98 Å, 8 K at 3.55–4.72 Å
K ×4 at 0.1547 0.6942 0.1357; neighbours 7 Ge at 3.32–3.58 Å, 7 K at 3.83–4.84 Å
K ×4 at 0.1564 0.9501 0.8133; neighbours 7 Ge at 3.29–3.75 Å, 1 Zn at 3.30 Å, 8 K at 3.84–4.84 Å
K ×4 at 0.2495 0.8532 0.5437; neighbours 7 Ge at 3.29–4.01 Å, 8 K at 3.80–4.68 Å
K ×4 at 0.3840 0.9832 0.8677; neighbours 7 Ge at 3.33–3.76 Å, 8 K at 3.80–4.75 Å
K ×2 at 0.0000 0.5493 0.5009; neighbours 5 Ge at 3.30–3.52 Å, 7 K at 3.55–4.75 Å
K ×2 at 0.0000 0.4122 0.2155; neighbours 7 Ge at 3.34–3.69 Å, 7 K at 3.83–4.88 Å
Zn ×2 at 0.0000 0.9709 0.8875; neighbours 5 Ge at 2.57–2.64 Å, 6 K at 3.30–4.01 Å
Ge ×2 at 0.0000 0.9377 0.1795; neighbours 3 Ge at 2.48–2.53 Å, 6 K at 3.34–3.69 Å
Ge ×2 at 0.0000 0.7412 0.0310; neighbours 3 Ge at 2.48–2.67 Å, 1 Zn at 2.57 Å, 5 K at 3.31–3.45 Å
Ge ×4 at 0.4335 0.9271 0.5405; neighbours 3 Ge at 2.53–2.67 Å, 1 Zn at 2.62 Å, 5 K at 3.42–3.75 Å
Ge ×2 at 0.0000 0.7668 0.7285; neighbours 3 Ge at 2.56–2.75 Å, 1 Zn at 2.64 Å, 7 K at 3.52–3.98 Å
Ge ×2 at 0.0000 0.1623 0.7276; neighbours 3 Ge at 2.55–2.75 Å, 1 Zn at 2.60 Å, 6 K at 3.57–3.69 Å
Ge ×4 at 0.0651 0.9651 0.6054; neighbours 3 Ge at 2.55–2.60 Å, 5 K at 3.43–3.87 Å
Ge ×4 at 0.3616 0.4822 0.8728; neighbours 3 Ge at 2.55–2.57 Å, 7 K at 3.30–4.01 Å
Ge ×4 at 0.2556 0.6437 0.9397; neighbours 3 Ge at 2.56–2.58 Å, 7 K at 3.39–3.79 Å
Ge ×4 at 0.2471 0.3452 0.8304; neighbours 3 Ge at 2.55–2.58 Å, 6 K at 3.29–3.76 Å
Ge ×4 at 0.2832 0.6687 0.7612; neighbours 3 Ge at 2.56 Å, 5 K at 3.29–3.69 Å
Volume 973.2 Å³ per formula unit, formation energy -6.17 eV per formula unit